# Relaxed crystal structures (computed, machine-learned potential, ±3 kJ/mol per atom)

### La7SmMn6Fe2O20
Space group P1 (No. 1), 144 atoms in the conventional cell
Cell: a = 11.176 Å, b = 11.593 Å, c = 17.637 Å, α = 109.06 °, β = 107.51 °, γ = 90.12 °
La: neighbours 7 to 8 O at 2.33–3.40 Å
Sm: neighbours 6 to 7 O at 2.29–3.29 Å
Mn: neighbours 4 to 6 O at 1.98–2.32 Å
Fe: neighbours 6 O at 2.00–2.28 Å
O: neighbours 0 to 2 Mn at 1.98–2.32 Å, 1 to 4 La at 2.33–3.40 Å, 0 to 2 Fe at 2.00–2.28 Å, 0 to 2 Sm at 2.29–3.29 Å
Volume 511.8 Å³ per formula unit, formation energy -9875 kJ/mol

### La7SmMn3Fe5O20
Space group P1 (No. 1), 144 atoms in the conventional cell
Cell: a = 10.954 Å, b = 11.504 Å, c = 17.719 Å, α = 71.07 °, β = 73.42 °, γ = 89.99 °
La: neighbours 8 to 9 O at 2.33–3.41 Å
Sm: neighbours 7 to 8 O at 2.28–3.24 Å
Mn: neighbours 4 O at 1.99–2.11 Å
Fe: neighbours 4 to 6 O at 1.91–2.30 Å
O: neighbours 0 to 2 Fe at 1.91–2.30 Å, 1 to 4 La at 2.33–3.41 Å, 0 to 2 Sm at 2.28–3.24 Å, 0 to 2 Mn at 1.99–2.11 Å
Volume 503.5 Å³ per formula unit, formation energy -9560 kJ/mol